Crystal structures (calculated, ±0.05 eV per atom)

ErIO9
Space group P2_1/c (No. 14), 44 atoms in the conventional cell
Cell: a = 6.320 Å, b = 10.673 Å, c = 10.540 Å, β = 125.21 °
Er ×4 at 0.8524 0.4116 0.3050; neighbours 9 O at 2.25–3.04 Å
I ×4 at 0.4708 0.1730 0.2332; neighbours 6 O at 1.81–2.09 Å
O ×4 at 0.1936 0.0827 0.0658; neighbours 1 I at 1.88 Å, 2 Er at 2.32–2.39 Å
O ×4 at 0.2595 0.7560 0.0972; neighbours 1 I at 1.84 Å, 1 Er at 2.27 Å
O ×4 at 0.0821 0.2433 0.2812; neighbours 1 O at 1.30 Å, 1 Er at 2.41 Å
O ×4 at 0.4940 0.2848 0.1122; neighbours 1 I at 1.81 Å, 1 Er at 2.41 Å
O ×4 at 0.8483 0.4449 0.0702; neighbours 1 Er at 2.49 Å
O ×4 at 0.2413 0.5426 0.3669; neighbours 1 O at 1.30 Å, 1 Er at 2.56 Å
O ×4 at 0.7812 0.7958 0.2606; neighbours 1 O at 1.30 Å, 1 I at 2.09 Å, 1 Er at 3.04 Å
O ×4 at 0.5621 0.5593 0.1494; neighbours 1 I at 1.83 Å, 1 Er at 2.25 Å
O ×4 at 0.7408 0.0476 0.2499; neighbours 1 O at 1.30 Å, 1 I at 2.09 Å
Volume 145.2 Å³ per formula unit, formation energy -5.87 eV per formula unit

MgTb2W2Cl2O8
Space group C2 (No. 5), 30 atoms in the conventional cell
Cell: a = 12.086 Å, b = 6.097 Å, c = 7.197 Å, β = 104.86 °
Tb ×4 at 0.6938 0.9587 0.8580; neighbours 6 O at 2.25–2.45 Å, 2 Cl at 2.85–3.41 Å
Mg ×2 at 0.0000 0.8059 0.0000; neighbours 4 O at 2.07–2.19 Å, 2 Cl at 2.45 Å
W ×4 at 0.6423 0.9785 0.2904; neighbours 4 O at 1.78–1.95 Å
Cl ×4 at 0.9357 0.0625 0.2124; neighbours 1 Mg at 2.45 Å, 2 Tb at 2.85–3.41 Å
O ×4 at 0.6844 0.9320 0.5426; neighbours 1 W at 1.78 Å, 1 Tb at 2.25 Å
O ×4 at 0.5074 0.0634 0.7794; neighbours 1 W at 1.82 Å, 1 Mg at 2.19 Å, 1 Tb at 2.27 Å
O ×4 at 0.7965 0.2717 0.8369; neighbours 1 W at 1.82 Å, 2 Tb at 2.30–2.45 Å
O ×4 at 0.8334 0.7001 0.8914; neighbours 1 W at 1.95 Å, 1 Mg at 2.07 Å, 2 Tb at 2.28–2.41 Å
Volume 256.3 Å³ per formula unit, formation energy -39.24 eV per formula unit

CaCo2V4O14
Space group P-1 (No. 2), 84 atoms in the conventional cell
Cell: a = 6.676 Å, b = 11.164 Å, c = 14.578 Å, α = 91.81 °, β = 90.18 °, γ = 101.89 °
Ca ×2 at 0.3410 0.9843 0.1251; neighbours 8 O at 2.34–2.99 Å
Ca ×2 at 0.6423 0.5263 0.6158; neighbours 8 O at 2.33–2.87 Å
V ×2 at 0.8457 0.0063 0.1311; neighbours 4 O at 1.65–1.79 Å
V ×2 at 0.4273 0.6843 0.9963; neighbours 5 O at 1.63–2.03 Å
V ×2 at 0.4223 0.1839 0.5091; neighbours 5 O at 1.62–2.05 Å, 1 V at 2.81 Å
V ×2 at 0.4901 0.7847 0.3017; neighbours 4 O at 1.67–1.76 Å, 1 V at 2.81 Å
V ×2 at 0.4848 0.6943 0.8004; neighbours 5 O at 1.67–2.30 Å
V ×2 at 0.8756 0.4696 0.8643; neighbours 4 O at 1.66–1.81 Å
V ×2 at 0.1241 0.0334 0.3644; neighbours 4 O at 1.66–1.79 Å
V ×2 at 0.1546 0.4904 0.6375; neighbours 4 O at 1.65–1.79 Å
Co ×2 at 0.6452 0.0855 0.3250; neighbours 6 O at 1.90–2.12 Å
Co ×2 at 0.3659 0.4211 0.8247; neighbours 6 O at 1.86–1.94 Å
Co ×2 at 0.0008 0.2738 0.2529; neighbours 6 O at 1.91–2.04 Å
Co ×2 at 0.0169 0.2256 0.7607; neighbours 6 O at 1.86–2.19 Å
O ×2 at 0.7367 0.9893 0.0283; neighbours 1 V at 1.65 Å, 2 Ca at 2.34–2.99 Å
O ×2 at 0.2849 0.5141 0.5396; neighbours 1 V at 1.67 Å, 2 Ca at 2.37–2.60 Å
O ×2 at 0.9976 0.8950 0.1527; neighbours 1 V at 1.79 Å, 1 Co at 1.86 Å, 1 Ca at 2.35 Å
O ×2 at 0.9838 0.5916 0.6608; neighbours 1 V at 1.79 Å, 1 Co at 1.91 Å, 1 Ca at 2.33 Å
O ×2 at 0.9973 0.1454 0.1502; neighbours 1 V at 1.68 Å, 1 Co at 2.04 Å
O ×2 at 0.0284 0.3474 0.6451; neighbours 1 V at 1.65 Å, 1 Co at 2.19 Å
O ×2 at 0.6715 0.9402 0.7064; neighbours 1 V at 1.70 Å, 1 Co at 2.12 Å, 1 Ca at 2.58 Å
O ×2 at 0.3448 0.5624 0.2023; neighbours 1 V at 1.73 Å, 1 Co at 1.94 Å, 1 Ca at 2.87 Å
O ×2 at 0.0014 0.1098 0.6530; neighbours 1 V at 1.66 Å, 1 Co at 1.99 Å
O ×2 at 0.0145 0.3841 0.1445; neighbours 1 V at 1.66 Å, 1 Co at 2.02 Å
O ×2 at 0.0500 0.8710 0.6643; neighbours 1 V at 1.79 Å, 2 Co at 2.00–2.02 Å
O ×2 at 0.3880 0.8461 0.5567; neighbours 1 V at 1.67 Å, 1 Co at 1.90 Å
O ×2 at 0.9302 0.6157 0.1681; neighbours 1 V at 1.81 Å, 2 Co at 1.94–1.99 Å
O ×2 at 0.6726 0.7128 0.5416; neighbours 1 V at 1.62 Å, 1 Ca at 2.35 Å
O ×2 at 0.3456 0.7948 0.0498; neighbours 1 V at 1.63 Å, 1 Ca at 2.36 Å
O ×2 at 0.7822 0.9488 0.5230; neighbours 2 V at 1.75–1.84 Å
O ×2 at 0.2071 0.5571 0.0258; neighbours 2 V at 1.71–1.88 Å
O ×2 at 0.4544 0.2058 0.1065; neighbours 2 V at 1.72–2.03 Å, 1 Ca at 2.46 Å
O ×2 at 0.5651 0.3075 0.6062; neighbours 2 V at 1.71–2.04 Å, 1 Ca at 2.39 Å
O ×2 at 0.6942 0.2434 0.2607; neighbours 1 V at 1.75 Å, 2 Co at 1.99–2.01 Å
O ×2 at 0.3206 0.2682 0.7626; neighbours 1 V at 1.76 Å, 2 Co at 1.87–1.98 Å
O ×2 at 0.6421 0.4864 0.2803; neighbours 2 V at 1.78–2.30 Å, 1 Co at 1.88 Å, 1 Ca at 2.42 Å
O ×2 at 0.3555 0.0065 0.7912; neighbours 1 V at 1.75 Å, 1 Co at 1.95 Å, 1 Ca at 2.34 Å
O ×2 at 0.3057 0.3067 0.2618; neighbours 1 V at 1.67 Å, 1 Co at 2.00 Å, 1 Ca at 2.51 Å
O ×2 at 0.7131 0.1976 0.7595; neighbours 1 V at 1.67 Å, 1 Co at 1.99 Å, 1 Ca at 2.64 Å
O ×2 at 0.5904 0.4232 0.1199; neighbours 2 V at 1.77–2.03 Å, 1 Co at 1.86 Å
O ×2 at 0.4109 0.0897 0.6277; neighbours 2 V at 1.73–2.05 Å, 1 Co at 2.06 Å
O ×2 at 0.3908 0.3513 0.9390; neighbours 1 V at 1.65 Å, 1 Co at 1.88 Å
Volume 265.6 Å³ per formula unit, formation energy -45.28 eV per formula unit

Li4Cu2Cr3Sb3O16
Space group P1 (No. 1), 28 atoms in the conventional cell
Cell: a = 5.917 Å, b = 5.977 Å, c = 9.663 Å, α = 89.75 °, β = 87.68 °, γ = 60.89 °
Li ×1 at 0.3313 0.3432 0.0963; neighbours 4 O at 1.96–2.08 Å
Li ×1 at 0.9796 0.9734 0.9979; neighbours 4 O at 1.80–1.93 Å
Li ×1 at 0.9590 0.0228 0.5109; neighbours 4 O at 1.74–2.06 Å
Li ×1 at 0.6816 0.6393 0.6314; neighbours 4 O at 1.89–2.30 Å
Cr ×1 at 0.1795 0.6363 0.7852; neighbours 6 O at 1.98–2.02 Å
Cr ×1 at 0.6720 0.1417 0.7847; neighbours 6 O at 1.97–2.02 Å
Cr ×1 at 0.8234 0.8601 0.2831; neighbours 6 O at 1.97–2.03 Å
Cu ×1 at 0.3457 0.3452 0.5225; neighbours 6 O at 1.97–2.39 Å
Cu ×1 at 0.6696 0.6604 0.9840; neighbours 5 O at 1.88–2.46 Å
Sb ×1 at 0.1823 0.1396 0.7861; neighbours 6 O at 1.95–2.01 Å
Sb ×1 at 0.3289 0.8604 0.2836; neighbours 6 O at 1.92–2.03 Å
Sb ×1 at 0.8267 0.3659 0.2831; neighbours 6 O at 1.93–2.02 Å
O ×1 at 0.1401 0.7270 0.3902; neighbours 1 Li at 1.93 Å, 1 Sb at 1.93 Å, 1 Cr at 1.98 Å, 1 Cu at 2.39 Å
O ×1 at 0.5021 0.4500 0.6679; neighbours 1 Li at 1.91 Å, 1 Cu at 1.97 Å, 2 Cr at 1.98 Å
O ×1 at 0.3340 0.3137 0.8945; neighbours 1 Li at 1.96 Å, 1 Sb at 1.99 Å, 2 Cr at 2.00 Å
O ×1 at 0.0199 0.9684 0.6864; neighbours 1 Li at 1.74 Å, 1 Sb at 1.98 Å, 2 Cr at 1.99 Å
O ×1 at 0.9975 0.0292 0.1790; neighbours 1 Li at 1.80 Å, 1 Cr at 2.00 Å, 2 Sb at 2.01–2.03 Å
O ×1 at 0.6707 0.1941 0.3923; neighbours 1 Li at 1.93 Å, 1 Sb at 1.96 Å, 1 Cr at 2.03 Å, 1 Cu at 2.05 Å
O ×1 at 0.0557 0.4481 0.6646; neighbours 1 Li at 1.98 Å, 1 Cu at 2.00 Å, 1 Cr at 2.01 Å, 1 Sb at 2.01 Å
O ×1 at 0.5038 0.9947 0.6728; neighbours 1 Li at 1.89 Å, 1 Sb at 1.95 Å, 1 Cr at 1.97 Å, 1 Cu at 2.36 Å
O ×1 at 0.8413 0.8181 0.8929; neighbours 1 Li at 1.84 Å, 1 Cu at 1.88 Å, 2 Cr at 2.00 Å
O ×1 at 0.1405 0.1870 0.3976; neighbours 2 Sb at 2.01 Å, 1 Li at 2.06 Å, 1 Cu at 2.25 Å
O ×1 at 0.5102 0.9975 0.1750; neighbours 1 Sb at 1.92 Å, 1 Cr at 1.97 Å, 1 Li at 1.97 Å
O ×1 at 0.9731 0.5374 0.1729; neighbours 1 Sb at 1.93 Å, 1 Li at 1.97 Å, 1 Cr at 1.98 Å, 1 Cu at 2.46 Å
O ×1 at 0.6513 0.6940 0.3954; neighbours 2 Sb at 2.01–2.03 Å, 1 Cr at 2.02 Å, 1 Li at 2.30 Å
O ×1 at 0.3108 0.8263 0.9008; neighbours 1 Li at 1.92 Å, 1 Sb at 1.99 Å, 1 Cr at 2.02 Å, 1 Cu at 2.05 Å
O ×1 at 0.5172 0.5384 0.1636; neighbours 2 Sb at 2.02 Å, 1 Li at 2.08 Å, 1 Cu at 2.20 Å
O ×1 at 0.8520 0.2882 0.8972; neighbours 1 Li at 1.93 Å, 1 Sb at 1.98 Å, 1 Cr at 2.02 Å, 1 Cu at 2.10 Å
Volume 298.3 Å³ per formula unit, formation energy -51.74 eV per formula unit

GdCo12B6
Space group R-3m (No. 166), 57 atoms in the conventional cell
Cell: a = 9.383 Å, c = 7.391 Å
Gd ×3 at 0.6667 0.3333 0.3333; neighbours 6 B at 3.02 Å, 18 Co at 3.08–3.23 Å
Co ×18 at 0.3674 0.0000 0.5000; neighbours 4 B at 2.02 Å, 9 Co at 2.47–3.45 Å, 2 Gd at 3.23 Å
Co ×18 at 0.8201 0.9101 0.3662; neighbours 3 B at 2.10 Å, 9 Co at 2.46–2.54 Å, 1 Gd at 3.08 Å
B ×18 at 0.8512 0.7025 0.3804; neighbours 7 Co at 2.02–2.11 Å, 1 Gd at 3.02 Å
Volume 187.9 Å³ per formula unit, formation energy -5.61 eV per formula unit
Same arrangement of atoms: HoCo12B6, TmCo12B6, ErCo12B6, TbCo12B6

Tb4Mo4O11
Space group Pbam (No. 55), 76 atoms in the conventional cell
Cell: a = 10.670 Å, b = 15.809 Å, c = 5.670 Å
Tb ×4 at 0.6201 0.0784 0.0000; neighbours 7 O at 2.23–2.63 Å
Tb ×4 at 0.3995 0.2391 0.0000; neighbours 7 O at 2.25–2.56 Å
Tb ×4 at 0.4188 0.0990 0.5000; neighbours 7 O at 2.26–2.37 Å
Tb ×4 at 0.1865 0.2764 0.5000; neighbours 7 O at 2.27–2.42 Å
Mo ×4 at 0.9171 0.0596 0.0000; neighbours 4 O at 2.03–2.14 Å, 7 Mo at 2.59–2.84 Å
Mo ×4 at 0.9095 0.0667 0.5000; neighbours 4 O at 2.05–2.12 Å, 7 Mo at 2.72–2.86 Å
Mo ×8 at 0.8685 0.9163 0.2707; neighbours 5 O at 2.06–2.09 Å, 5 Mo at 2.60–2.79 Å
O ×4 at 0.0000 0.5000 0.2455; neighbours 4 Tb at 2.26–2.30 Å
O ×4 at 0.2289 0.0247 0.0000; neighbours 3 Mo at 2.05–2.07 Å, 1 Tb at 2.29 Å
O ×4 at 0.0488 0.1525 0.0000; neighbours 3 Mo at 2.03–2.08 Å, 1 Tb at 2.34 Å
O ×4 at 0.2417 0.0133 0.5000; neighbours 3 Mo at 2.05–2.08 Å, 1 Tb at 2.32 Å
O ×4 at 0.0390 0.1630 0.5000; neighbours 3 Mo at 2.06 Å, 1 Tb at 2.39 Å
O ×8 at 0.3120 0.3630 0.7605; neighbours 2 Mo at 2.12–2.14 Å, 3 Tb at 2.42–2.63 Å
O ×8 at 0.9605 0.6738 0.2472; neighbours 4 Tb at 2.23–2.29 Å
O ×8 at 0.2259 0.6742 0.2634; neighbours 1 Mo at 2.09 Å, 3 Tb at 2.25–2.37 Å
Volume 239.1 Å³ per formula unit, formation energy -55.82 eV per formula unit